Crystal structures (computed, machine-learned potential, ±5 kJ/mol per atom)

### K5Na3Mo4O16
Space group P1 (No. 1), 28 atoms in the conventional cell
Cell: a = 5.891 Å, b = 5.912 Å, c = 14.971 Å, α = 88.93 °, β = 89.46 °, γ = 60.96 °
K ×1 at 0.0733 0.9380 0.7538; neighbours 10 O at 2.67–3.16 Å
K ×1 at 0.9265 0.0595 0.2499; neighbours 10 O at 2.69–3.52 Å
K ×1 at 0.7117 0.6329 0.5850; neighbours 9 O at 2.54–3.24 Å
K ×1 at 0.6189 0.7148 0.0861; neighbours 9 O at 2.56–3.27 Å
K ×1 at 0.3025 0.3476 0.4145; neighbours 9 O at 2.63–3.20 Å
Na ×1 at 0.0064 0.9923 0.5032; neighbours 6 O at 2.34–2.45 Å
Na ×1 at 0.9868 0.0102 0.9960; neighbours 6 O at 2.36–2.48 Å
Na ×1 at 0.3740 0.3009 0.9071; neighbours 5 O at 2.30–2.54 Å
Mo ×1 at 0.3727 0.3007 0.6445; neighbours 4 O at 1.76 Å
Mo ×1 at 0.7023 0.6466 0.8623; neighbours 4 O at 1.75–1.78 Å
Mo ×1 at 0.6400 0.6831 0.3623; neighbours 4 O at 1.75–1.77 Å
Mo ×1 at 0.2856 0.3680 0.1326; neighbours 4 O at 1.76 Å
O ×1 at 0.2214 0.6066 0.5892; neighbours 1 Mo at 1.77 Å, 1 Na at 2.36 Å, 4 K at 2.93–3.03 Å
O ×1 at 0.4080 0.8570 0.9179; neighbours 1 Mo at 1.78 Å, 2 Na at 2.48–2.54 Å, 2 K at 2.75–3.05 Å
O ×1 at 0.7772 0.3804 0.4196; neighbours 1 Mo at 1.77 Å, 1 Na at 2.36 Å, 4 K at 2.84–3.06 Å
O ×1 at 0.5569 0.2246 0.0596; neighbours 1 Mo at 1.78 Å, 2 Na at 2.41–2.47 Å, 3 K at 2.87–3.43 Å
O ×1 at 0.7105 0.1684 0.6281; neighbours 1 Mo at 1.77 Å, 1 Na at 2.42 Å, 3 K at 2.67–3.24 Å
O ×1 at 0.7655 0.3227 0.8765; neighbours 1 Mo at 1.77 Å, 2 Na at 2.41–2.43 Å, 1 K at 2.81 Å
O ×1 at 0.2987 0.8338 0.3744; neighbours 1 Mo at 1.77 Å, 1 Na at 2.45 Å, 3 K at 2.69–3.12 Å
O ×1 at 0.1406 0.7075 0.1187; neighbours 1 Mo at 1.77 Å, 1 Na at 2.39 Å, 3 K at 2.71–3.10 Å
O ×1 at 0.2616 0.1109 0.5890; neighbours 1 Mo at 1.77 Å, 1 Na at 2.34 Å, 4 K at 2.78–3.21 Å
O ×1 at 0.9528 0.6860 0.9119; neighbours 1 Mo at 1.77 Å, 2 Na at 2.40–2.42 Å, 2 K at 3.03–3.21 Å
O ×1 at 0.7564 0.8688 0.4173; neighbours 1 Mo at 1.77 Å, 1 Na at 2.34 Å, 4 K at 2.80–3.20 Å
O ×1 at 0.0706 0.2569 0.0993; neighbours 1 Mo at 1.76 Å, 1 Na at 2.36 Å, 3 K at 2.73–3.27 Å
O ×1 at 0.2776 0.3436 0.7574; neighbours 1 Mo at 1.76 Å, 1 Na at 2.30 Å, 2 K at 3.11–3.16 Å
O ×1 at 0.6591 0.7435 0.7496; neighbours 1 Mo at 1.75 Å, 3 K at 2.54–3.16 Å
O ×1 at 0.7481 0.6287 0.2513; neighbours 1 Mo at 1.75 Å, 3 K at 2.56–3.19 Å
O ×1 at 0.3944 0.2660 0.2429; neighbours 1 Mo at 1.76 Å, 3 K at 2.63–3.52 Å
Volume 455.8 Å³ per formula unit, formation energy -5963 kJ/mol

### Na5La2Al2P5SO24
Space group P1 (No. 1), 117 atoms in the conventional cell
Cell: a = 8.510 Å, b = 8.656 Å, c = 22.694 Å, α = 92.31 °, β = 90.94 °, γ = 116.63 °
Na: neighbours 5 to 9 O at 2.18–2.98 Å
La: neighbours 7 to 8 O at 2.29–3.22 Å
Al: neighbours 5 to 6 O at 1.75–2.12 Å
P: neighbours 4 O at 1.50–1.57 Å
S: neighbours 4 O at 1.44–1.51 Å
O: neighbours 0 to 1 S at 1.44–1.51 Å, 0 to 1 Al at 1.75–2.12 Å, 0 to 1 P at 1.50–1.57 Å, 0 to 3 Na at 2.18–2.98 Å, 0 to 2 La at 2.29–3.22 Å
Volume 497.4 Å³ per formula unit, formation energy -10463 kJ/mol

### Li2TiO3
Space group Cc (No. 9), 96 atoms in the conventional cell
Cell: a = 8.323 Å, b = 8.187 Å, c = 12.973 Å, β = 108.64 °
Li ×4 at 0.6249 0.2616 0.2472; neighbours 6 O at 2.08–2.24 Å
Li ×4 at 0.1954 0.9999 0.4173; neighbours 6 O at 2.02–2.27 Å
Li ×4 at 0.2859 0.2360 0.5870; neighbours 6 O at 2.07–2.27 Å
Li ×4 at 0.3737 0.9995 0.2490; neighbours 6 O at 2.04–2.11 Å
Li ×4 at 0.8662 0.9991 0.7449; neighbours 6 O at 2.05–2.13 Å
Li ×4 at 0.9569 0.7426 0.4172; neighbours 6 O at 2.09–2.20 Å
Li ×4 at 0.0393 0.0023 0.5847; neighbours 6 O at 2.03–2.10 Å
Li ×4 at 0.5463 0.0004 0.0906; neighbours 6 O at 2.04–2.13 Å
Ti ×4 at 0.6138 0.2662 0.7438; neighbours 6 O at 1.79–2.11 Å, 1 Ti at 2.85 Å
Ti ×4 at 0.7960 0.7354 0.0911; neighbours 6 O at 1.79–2.12 Å, 1 Ti at 2.85 Å
Ti ×4 at 0.2200 0.4997 0.9170; neighbours 6 O at 1.85–2.11 Å
Ti ×4 at 0.4564 0.2357 0.9177; neighbours 6 O at 1.83–2.08 Å
O ×4 at 0.9426 0.0109 0.4171; neighbours 2 Ti at 1.85–2.08 Å, 4 Li at 2.06–2.20 Å
O ×4 at 0.0235 0.2498 0.5762; neighbours 2 Ti at 1.95 Å, 4 Li at 2.03–2.15 Å
O ×4 at 0.1285 0.5111 0.7623; neighbours 2 Ti at 1.91–2.10 Å, 4 Li at 2.06–2.24 Å
O ×4 at 0.6933 0.7564 0.4149; neighbours 3 Ti at 1.98–2.11 Å, 3 Li at 2.10–2.19 Å
O ×4 at 0.7819 0.0121 0.5720; neighbours 2 Ti at 1.91–2.08 Å, 4 Li at 2.05–2.27 Å
O ×4 at 0.5543 0.7515 0.0917; neighbours 2 Ti at 1.88–2.02 Å, 4 Li at 2.04–2.22 Å
O ×4 at 0.2873 0.0168 0.0809; neighbours 1 Ti at 1.79 Å, 5 Li at 2.02–2.12 Å
O ×4 at 0.8564 0.2494 0.7431; neighbours 2 Ti at 1.88–2.03 Å, 4 Li at 2.05–2.22 Å
O ×4 at 0.2182 0.2562 0.9194; neighbours 3 Ti at 1.99–2.12 Å, 3 Li at 2.10–2.17 Å
O ×4 at 0.9675 0.5128 0.9175; neighbours 2 Ti at 1.83–2.11 Å, 4 Li at 2.08–2.27 Å
O ×4 at 0.8879 0.2514 0.2585; neighbours 2 Ti at 1.95 Å, 4 Li at 2.04–2.15 Å
O ×4 at 0.1225 0.0159 0.2533; neighbours 1 Ti at 1.79 Å, 5 Li at 2.02–2.11 Å
Volume 52.4 Å³ per formula unit, formation energy -1653 kJ/mol

### Sm2Fe16VN2
Space group Cm (No. 8), 42 atoms in the conventional cell
Cell: a = 9.730 Å, b = 8.586 Å, c = 6.554 Å, β = 98.57 °
Sm ×2 at 0.1603 0.5000 0.3458; neighbours 2 N at 2.48 Å, 19 Fe at 3.09–3.34 Å
Sm ×2 at 0.8443 0.5000 0.6495; neighbours 2 N at 2.48 Å, 18 Fe at 3.09–3.37 Å, 1 V at 3.17 Å
V ×2 at 0.5932 0.5000 0.9073; neighbours 13 Fe at 2.33–2.81 Å, 1 Sm at 3.17 Å
Fe ×4 at 0.8581 0.1433 0.7198; neighbours 1 N at 1.89 Å, 9 Fe at 2.43–2.73 Å, 1 V at 2.72 Å, 2 Sm at 3.10–3.13 Å
Fe ×4 at 0.1386 0.1434 0.2829; neighbours 1 N at 1.89 Å, 9 Fe at 2.44–2.71 Å, 1 V at 2.73 Å, 2 Sm at 3.09–3.14 Å
Fe ×4 at 0.9996 0.7028 0.0005; neighbours 10 Fe at 2.46–3.48 Å, 1 V at 2.81 Å, 2 Sm at 3.09 Å
Fe ×4 at 0.0993 0.7544 0.6592; neighbours 1 N at 1.93 Å, 8 Fe at 2.49–2.70 Å, 1 V at 2.67 Å, 3 Sm at 3.12–3.30 Å
Fe ×2 at 0.8445 0.5000 0.1470; neighbours 8 Fe at 2.47–2.62 Å, 1 V at 2.70 Å, 3 Sm at 3.15–3.29 Å
Fe ×4 at 0.9012 0.2458 0.3400; neighbours 1 N at 1.93 Å, 9 Fe at 2.48–2.73 Å, 3 Sm at 3.09–3.33 Å
Fe ×2 at 0.1567 0.5000 0.8544; neighbours 9 Fe at 2.47–2.69 Å, 3 Sm at 3.13–3.34 Å
Fe ×4 at 0.7504 0.7500 0.0005; neighbours 9 Fe at 2.43–2.65 Å, 1 V at 2.65 Å, 2 Sm at 3.33–3.37 Å
Fe ×2 at 0.4990 0.5000 0.4989; neighbours 9 Fe at 2.44–2.68 Å, 1 V at 2.70 Å, 2 Sm at 3.30–3.36 Å
Fe ×2 at 0.4065 0.5000 0.0922; neighbours 1 V at 2.33 Å, 12 Fe at 2.65–2.80 Å, 1 Sm at 3.11 Å
N ×4 at 0.7504 0.2503 0.4996; neighbours 4 Fe at 1.89–1.93 Å, 2 Sm at 2.48 Å
Volume 270.7 Å³ per formula unit, formation energy -297 kJ/mol

### BaSrSi
Space group F-43m (No. 216), 12 atoms in the conventional cell
Cell: a = 7.455 Å
Ba ×4 at 0.0000 0.0000 0.0000; neighbours 4 Sr at 3.23 Å, 6 Si at 3.73 Å, 12 Ba at 5.27 Å
Sr ×4 at 0.2500 0.2500 0.2500; neighbours 4 Si at 3.23 Å, 4 Ba at 3.23 Å
Si ×4 at 0.5000 0.5000 0.5000; neighbours 4 Sr at 3.23 Å, 6 Ba at 3.73 Å
Volume 103.6 Å³ per formula unit, formation energy 26 kJ/mol
Same arrangement of atoms: YbPtSb, ErPdSb, GdNiSb, GdPtBi

### CaOs4Sb12
Space group Im-3 (No. 204), 34 atoms in the conventional cell
Cell: a = 9.293 Å
Ca ×2 at 0.0000 0.0000 0.0000; neighbours 12 Sb at 3.48 Å
Sb ×24 at 0.1590 0.3443 0.5000; neighbours 2 Os at 2.62 Å, 2 Sb at 2.89–2.95 Å, 1 Ca at 3.48 Å
Os ×8 at 0.7500 0.7500 0.7500; neighbours 6 Sb at 2.62 Å
Volume 401.3 Å³ per formula unit, formation energy -293 kJ/mol
Same arrangement of atoms: NaFe4Sb12